Relaxed crystal structures (computed, ±3 kJ/mol per atom)

Cr5Si4O14
Space group P-1 (No. 2), 23 atoms in the conventional cell
Cell: a = 5.536 Å, b = 7.620 Å, c = 7.943 Å, α = 118.04 °, β = 107.57 °, γ = 91.26 °
Cr ×1 at 0.0000 0.0000 0.0000
Cr ×2 at 0.9289 0.1678 0.6614
Cr ×2 at 0.3378 0.3091 0.4543
Si ×2 at 0.5184 0.1538 0.7744
Si ×2 at 0.2194 0.6056 0.7566
O ×2 at 0.1198 0.3616 0.6261
O ×2 at 0.2299 0.0332 0.6779
O ×2 at 0.4117 0.6882 0.9869
O ×2 at 0.5917 0.2648 0.6587
O ×2 at 0.9793 0.7224 0.7723
O ×2 at 0.3929 0.6121 0.6254
O ×2 at 0.7367 0.0022 0.7543
Volume 276.5 Å³ per formula unit, formation energy -5740 kJ/mol

---

CrSiO5
Space group Cc (No. 9), 28 atoms in the conventional cell
Cell: a = 7.011 Å, b = 6.963 Å, c = 7.670 Å, β = 99.64 °
Cr ×4 at 0.2256 0.7131 0.4731
Si ×4 at 0.0134 0.9670 0.7475
O ×4 at 0.7105 0.5788 0.8293
O ×4 at 0.3357 0.6140 0.6867
O ×4 at 0.9521 0.1670 0.4051
O ×4 at 0.0507 0.1756 0.0889
O ×4 at 0.0955 0.5570 0.3691
Volume 92.3 Å³ per formula unit, formation energy -1340 kJ/mol

---

Cr5Si4O14
Space group P-1 (No. 2), 23 atoms in the conventional cell
Cell: a = 5.686 Å, b = 7.211 Å, c = 7.685 Å, α = 68.40 °, β = 89.76 °, γ = 72.40 °
Cr ×1 at 0.0000 0.0000 0.0000
Cr ×2 at 0.9226 0.3894 0.1906
Cr ×2 at 0.3583 0.5852 0.3031
Si ×2 at 0.4988 0.2327 0.1357
Si ×2 at 0.2245 0.2165 0.6116
O ×2 at 0.1377 0.2148 0.4197
O ×2 at 0.2152 0.3562 0.0468
O ×2 at 0.4538 0.0121 0.7387
O ×2 at 0.5853 0.3548 0.2525
O ×2 at 0.9952 0.2360 0.7444
O ×2 at 0.3413 0.4118 0.5725
O ×2 at 0.6752 0.2296 0.9661
Volume 277.2 Å³ per formula unit, formation energy -5617 kJ/mol

---

Y2Cr3Si3O12
Space group P1 (No. 1), 80 atoms in the conventional cell
Cell: a = 10.067 Å, b = 10.094 Å, c = 11.160 Å, α = 110.58 °, β = 109.70 °, γ = 103.68 °
Y: neighbours 7 to 8 O at 2.18–3.14 Å
Cr: neighbours 4 to 7 O at 1.98–2.56 Å
Si: neighbours 4 O at 1.58–1.70 Å
O: neighbours 1 Si at 1.58–1.70 Å, 0 to 2 Cr at 1.98–2.56 Å, 1 to 2 Y at 2.18–3.14 Å
Volume 228.7 Å³ per formula unit, formation energy -5630 kJ/mol

---

Zn3Cr2Si3O12
Space group Ia-3d (No. 230), 160 atoms in the conventional cell
Cell: a = 11.584 Å
Zn ×24 at 0.6250 0.5000 0.7500
Cr ×16 at 0.2500 0.7500 0.7500
Si ×24 at 0.2500 0.6250 0.5000
O ×96 at 0.8436 0.5339 0.0534
Volume 194.3 Å³ per formula unit, formation energy -4842 kJ/mol
Same arrangement of atoms: Na3Ni2Ge3O12, Ca3Fe2Si3O12, Mg3Cu2Si3O12, Lu3Al2Ga3O12

---

Zn3Cr2Si4O14
Space group C2/c (No. 15), 92 atoms in the conventional cell
Cell: a = 16.120 Å, b = 7.566 Å, c = 9.675 Å, β = 121.87 °
Zn ×8 at 0.1716 0.8921 0.9030
Zn ×4 at 0.0000 0.3927 0.2500
Cr ×4 at 0.0000 0.7965 0.2500
Cr ×4 at 0.5000 0.5000 0.0000
Si ×8 at 0.8207 0.7070 0.2939
Si ×8 at 0.3779 0.1511 0.9027
O ×8 at 0.0664 0.7829 0.6609
O ×8 at 0.9183 0.0395 0.5832
O ×8 at 0.0555 0.4087 0.9105
O ×8 at 0.0910 0.1634 0.6703
O ×8 at 0.7756 0.2729 0.3721
O ×8 at 0.1515 0.4917 0.7300
O ×8 at 0.7029 0.1958 0.0641
Volume 250.5 Å³ per formula unit, formation energy -5710 kJ/mol